# Crystal structures (computed, ±0.05 eV/atom)

### Yb2PtAu
Space group Fm-3m (No. 225), 16 atoms in the conventional cell
Cell: a = 6.965 Å
Yb ×8 at 0.7500 0.7500 0.7500; neighbours 4 Pt at 3.02 Å, 4 Au at 3.02 Å, 6 Yb at 3.48 Å
Pt ×4 at 0.0000 0.0000 0.5000; neighbours 8 Yb at 3.02 Å
Au ×4 at 0.0000 0.0000 0.0000; neighbours 8 Yb at 3.02 Å
Volume 84.5 Å³ per formula unit, formation energy -0.818 eV/atom
Same arrangement of atoms: MgPm2Al, Sr2CdHg, Pr2TlIn, Yb2ZnSn

---

### Yb4Pt3Au
Space group Pm (No. 6), 8 atoms in the conventional cell
Cell: a = 5.581 Å, b = 4.396 Å, c = 7.042 Å, β = 90.03 °
Yb ×1 at 0.6421 0.5000 0.3156; neighbours 5 Pt at 2.92–3.01 Å, 2 Au at 2.93–3.01 Å, 10 Yb at 3.67–4.40 Å
Yb ×1 at 0.8572 0.5000 0.8222; neighbours 6 Pt at 2.89–3.01 Å, 1 Au at 3.03 Å, 10 Yb at 3.64–4.40 Å
Yb ×1 at 0.3666 0.0000 0.6881; neighbours 5 Pt at 2.90–3.05 Å, 2 Au at 2.98 Å, 10 Yb at 3.64–4.40 Å
Yb ×1 at 0.1362 0.0000 0.1716; neighbours 5 Pt at 2.86–3.05 Å, 2 Au at 2.99 Å, 10 Yb at 3.64–4.40 Å
Pt ×1 at 0.3466 0.5000 0.9586; neighbours 2 Pt at 2.84 Å, 7 Yb at 2.89–3.01 Å
Pt ×1 at 0.8515 0.0000 0.5417; neighbours 2 Au at 2.82 Å, 7 Yb at 2.90–3.05 Å
Pt ×1 at 0.6498 0.0000 0.0425; neighbours 2 Pt at 2.84 Å, 7 Yb at 2.86–3.01 Å
Au ×1 at 0.1500 0.5000 0.4597; neighbours 2 Pt at 2.82 Å, 7 Yb at 2.93–3.03 Å
Volume 172.8 Å³ per formula unit, formation energy -0.885 eV/atom

---

### PtAuZn2
Space group Cm (No. 8), 8 atoms in the conventional cell
Cell: a = 9.542 Å, b = 2.901 Å, c = 4.486 Å, β = 108.51 °
Zn ×2 at 0.4997 0.5000 0.9361; neighbours 3 Pt at 2.63–2.68 Å, 4 Au at 2.66–2.68 Å, 4 Zn at 2.83–2.90 Å
Zn ×2 at 0.7476 0.0000 0.3088; neighbours 3 Au at 2.65–2.67 Å, 4 Pt at 2.66–2.69 Å, 4 Zn at 2.83–2.90 Å
Pt ×2 at 0.7581 0.5000 0.8195; neighbours 7 Zn at 2.63–2.69 Å, 2 Pt at 2.90 Å, 4 Au at 2.94–3.24 Å
Au ×2 at 0.4946 0.0000 0.4356; neighbours 7 Zn at 2.65–2.68 Å, 2 Au at 2.90 Å, 4 Pt at 2.94–3.24 Å
Volume 58.9 Å³ per formula unit, formation energy -0.384 eV/atom

---

### Zr2PtAu
Space group Fm-3m (No. 225), 16 atoms in the conventional cell
Cell: a = 6.705 Å
Zr ×8 at 0.2500 0.7500 0.2500; neighbours 4 Au at 2.90 Å, 4 Pt at 2.90 Å, 6 Zr at 3.35 Å
Pt ×4 at 0.0000 0.5000 0.5000; neighbours 8 Zr at 2.90 Å, 6 Au at 3.35 Å
Au ×4 at 0.5000 0.0000 0.0000; neighbours 8 Zr at 2.90 Å, 6 Pt at 3.35 Å
Volume 75.4 Å³ per formula unit, formation energy -0.677 eV/atom
Same arrangement of atoms: Mn2RhSi, Hf2MnIr, LiPd2Te, MgSmCd2